Polymorphs of Sr2CoReO6 (computed, ±1.5 kcal/mol)

a) I4/m, 121.1 Å³ per formula unit, energy above the lowest 0.1 kcal/mol
   Sr: 12 O at 2.59–3.00 Å
   Co: 6 O at 2.05 Å
   Re: 6 O at 1.90 Å
   O: 1 Re at 1.91 Å, 1 Co at 2.06 Å, 4 Sr at 2.76 Å
   O: 1 Re at 1.90 Å, 1 Co at 2.05 Å, 4 Sr at 2.59–3.00 Å
b) P2_1/c, 121.1 Å³ per formula unit, energy above the lowest 0.0 kcal/mol
   Sr: 12 O at 2.54–3.07 Å
   Co: 6 O at 2.05 Å
   Re: 6 O at 1.91 Å
   O: 1 Re at 1.91 Å, 1 Co at 2.05 Å, 4 Sr at 2.56–3.07 Å
   O: 1 Re at 1.91 Å, 1 Co at 2.06 Å, 4 Sr at 2.56–3.07 Å
   O: 1 Re at 1.91 Å, 1 Co at 2.05 Å, 4 Sr at 2.54–3.04 Å


Crystal structures (±5 kJ/mol per atom)

### Sr7Re4O19
Space group P-1 (No. 2), 30 atoms in the conventional cell
Cell: a = 5.572 Å, b = 7.323 Å, c = 10.322 Å, α = 81.98 °, β = 89.65 °, γ = 67.78 °
Sr ×2 at 0.2124 0.5852 0.5904; neighbours 12 O at 2.61–3.03 Å
Sr ×2 at 0.4155 0.1687 0.8344; neighbours 10 O at 2.49–3.01 Å
Sr ×1 at 0.5000 0.0000 0.5000; neighbours 12 O at 2.68–2.79 Å
Sr ×2 at 0.8625 0.2827 0.0450; neighbours 10 O at 2.51–2.98 Å
Re ×2 at 0.9628 0.0706 0.6783; neighbours 6 O at 1.83–1.99 Å
Re ×2 at 0.6712 0.6589 0.7818; neighbours 6 O at 1.80–2.05 Å
O ×1 at 0.0000 0.0000 0.5000; neighbours 2 Re at 1.97 Å, 4 Sr at 2.79–2.83 Å
O ×2 at 0.6946 0.6113 0.6149; neighbours 1 Re at 1.80 Å, 4 Sr at 2.67–2.83 Å
O ×2 at 0.0607 0.9075 0.1452; neighbours 1 Re at 1.85 Å, 4 Sr at 2.51–2.91 Å
O ×2 at 0.3778 0.2021 0.0717; neighbours 1 Re at 1.90 Å, 4 Sr at 2.49–2.98 Å
O ×2 at 0.8348 0.8580 0.7093; neighbours 2 Re at 1.93–2.05 Å, 4 Sr at 2.68–3.01 Å
O ×2 at 0.6832 0.1365 0.2785; neighbours 2 Re at 1.99–2.01 Å, 4 Sr at 2.72–2.88 Å
O ×2 at 0.6208 0.2523 0.6261; neighbours 1 Re at 1.89 Å, 4 Sr at 2.54–2.71 Å
O ×2 at 0.8902 0.7485 0.3766; neighbours 1 Re at 1.83 Å, 4 Sr at 2.63–2.71 Å
O ×2 at 0.0007 0.4815 0.8450; neighbours 1 Re at 1.86 Å, 4 Sr at 2.53–2.99 Å
O ×2 at 0.4831 0.5138 0.1497; neighbours 1 Re at 1.84 Å, 4 Sr at 2.51–3.03 Å
Volume 385.6 Å³ per formula unit, formation energy −7312 kJ/mol

### BaCdSbF
Space group P4/nmm (No. 129), 8 atoms in the conventional cell, origin choice 2
Cell: a = 4.558 Å, c = 9.685 Å
Ba ×2 at 0.2500 0.2500 0.6422; neighbours 4 F at 2.66 Å, 5 Sb at 3.63–4.42 Å, 4 Cd at 4.15 Å
Cd ×2 at 0.7500 0.2500 0.0000; neighbours 4 Sb at 2.90 Å, 4 Cd at 3.22 Å, 4 Ba at 4.15 Å
Sb ×2 at 0.2500 0.2500 0.1855; neighbours 4 Cd at 2.90 Å, 5 Ba at 3.63–4.42 Å
F ×2 at 0.7500 0.2500 0.5000; neighbours 4 Ba at 2.66 Å
Volume 100.6 Å³ per formula unit, formation energy −775 kJ/mol
Same arrangement of atoms: SmRuAsO

### GdYRh2
Space group Fm-3m (No. 225), 16 atoms in the conventional cell
Cell: a = 6.826 Å
Gd ×4 at 0.5000 0.5000 0.5000; neighbours 8 Rh at 2.96 Å, 6 Y at 3.41 Å, 12 Gd at 4.83 Å
Y ×4 at 0.5000 0.5000 0.0000; neighbours 8 Rh at 2.96 Å, 6 Gd at 3.41 Å
Rh ×8 at 0.7500 0.7500 0.2500; neighbours 4 Y at 2.96 Å, 4 Gd at 2.96 Å, 6 Rh at 3.41 Å
Volume 79.5 Å³ per formula unit, formation energy −307 kJ/mol
Same arrangement of atoms: PmTmRu2, ErRh2Sb, ThPd2Cd, ScUTc2

### Sr17Ta10S42
Space group P1 (No. 1), 69 atoms in the conventional cell
Cell: a = 12.129 Å, b = 12.148 Å, c = 12.156 Å, α = 96.54 °, β = 96.01 °, γ = 96.60 °
Sr: neighbours 7 to 8 S at 2.91–3.87 Å
Ta: neighbours 4 to 6 S at 2.23–2.79 Å
S: neighbours 1 to 2 Ta at 2.23–2.79 Å, 2 to 4 Sr at 2.91–3.87 Å
Volume 1754.9 Å³ per formula unit, formation energy −11693 kJ/mol

### K5Br4Cl
Space group I4/m (No. 87), 20 atoms in the conventional cell
Cell: a = 10.224 Å, c = 6.477 Å
K ×8 at 0.9029 0.2924 0.5000; neighbours 1 Cl at 3.15 Å, 5 Br at 3.24–3.29 Å
K ×2 at 0.5000 0.5000 0.5000; neighbours 4 Br at 3.22 Å, 2 Cl at 3.24 Å
Br ×8 at 0.0976 0.7001 0.0000; neighbours 6 K at 3.22–3.29 Å
Cl ×2 at 0.0000 0.0000 0.5000; neighbours 6 K at 3.15–3.24 Å
Volume 338.5 Å³ per formula unit, formation energy −1981 kJ/mol
Same arrangement of atoms: U5SiS4

### TbNiGa2
Space group Cmcm (No. 63), 16 atoms in the conventional cell
Cell: a = 4.122 Å, b = 9.992 Å, c = 6.616 Å
Tb ×4 at 0.0000 0.4271 0.7500; neighbours 5 Ni at 2.82–3.58 Å, 10 Ga at 2.96–3.25 Å, 4 Tb at 3.61–4.12 Å
Ga ×8 at 0.0000 0.1430 0.9459; neighbours 3 Ni at 2.49–2.52 Å, 2 Ga at 2.59–2.95 Å, 5 Tb at 2.96–3.25 Å
Ni ×4 at 0.5000 0.2097 0.7500; neighbours 6 Ga at 2.49–2.52 Å, 5 Tb at 2.82–3.58 Å
Volume 68.1 Å³ per formula unit, formation energy −278 kJ/mol

### MoW3Te2S6
Space group P3m1 (No. 156), 12 atoms in the conventional cell
Cell: a = 3.233 Å, c = 33.889 Å
Te ×1 at 0.3333 0.6667 0.7152; neighbours 3 W at 2.68 Å, 6 Te at 3.23 Å
Te ×1 at 0.3333 0.6667 0.6019; neighbours 3 W at 2.68 Å, 6 Te at 3.23 Å
Mo ×1 at 0.3333 0.6667 0.1017; neighbours 6 S at 2.42 Å
W ×1 at 0.3333 0.6667 0.4614; neighbours 6 S at 2.42 Å
W ×1 at 0.6667 0.3333 0.2812; neighbours 6 S at 2.42 Å
W ×1 at 0.6667 0.3333 0.6586; neighbours 6 Te at 2.68 Å, 6 W at 3.23 Å
S ×1 at 0.3333 0.6667 0.3267; neighbours 3 W at 2.42 Å
S ×1 at 0.6667 0.3333 0.0564; neighbours 3 Mo at 2.42 Å
S ×1 at 0.6667 0.3333 0.4159; neighbours 3 W at 2.42 Å
S ×1 at 0.6667 0.3333 0.1470; neighbours 3 Mo at 2.42 Å
S ×1 at 0.6667 0.3333 0.5069; neighbours 3 W at 2.42 Å
S ×1 at 0.3333 0.6667 0.2357; neighbours 3 W at 2.42 Å
Volume 306.8 Å³ per formula unit, formation energy −736 kJ/mol

### Ni6SnTe2
Space group I4mm (No. 107), 18 atoms in the conventional cell
Cell: a = 3.769 Å, c = 19.236 Å
Ni ×2 at 0.5000 0.5000 0.0015; neighbours 8 Ni at 2.61 Å, 4 Sn at 2.67 Å
Ni ×4 at 0.0000 0.5000 0.4066; neighbours 2 Te at 2.56 Å, 2 Sn at 2.61 Å, 8 Ni at 2.62–2.67 Å
Ni ×4 at 0.5000 0.0000 0.0952; neighbours 2 Te at 2.48 Å, 6 Ni at 2.61–2.67 Å, 2 Sn at 2.63 Å
Ni ×2 at 0.5000 0.5000 0.3090; neighbours 5 Te at 2.50–2.67 Å, 4 Ni at 2.66 Å
Sn ×2 at 0.0000 0.0000 0.0002; neighbours 12 Ni at 2.61–2.67 Å
Te ×2 at 0.0000 0.0000 0.3164; neighbours 8 Ni at 2.56–2.67 Å
Te ×2 at 0.5000 0.5000 0.1788; neighbours 5 Ni at 2.48–2.50 Å
Volume 136.6 Å³ per formula unit, formation energy −236 kJ/mol
Same arrangement of atoms: Ni6SnSe2, Ni6SbTe2, Pd6SnTe2


Polymorphs of Sr3Re2N4 (±1.4 kcal/mol)

A) Pnma, 147.4 Å³ per formula unit, energy above the lowest 0.0 kcal/mol
   Sr: 5 to 6 N at 2.49–3.21 Å
   Re: 4 N at 1.95–2.13 Å, 2 Re at 2.64–2.68 Å
   N: 2 Re at 1.95–2.13 Å, 4 to 5 Sr at 2.49–3.21 Å
B) P-1, 150.3 Å³ per formula unit, energy above the lowest 31.7 kcal/mol
   Sr: 5 to 6 N at 2.40–3.29 Å
   Re: 4 N at 1.88–2.27 Å, 0 to 1 Re at 2.56 Å
   N: 2 Re at 1.88–2.27 Å, 4 to 5 Sr at 2.40–3.29 Å